# Crystal structures (calculated, ±0.03 eV per atom)

### CeCl4O16
Space group Cc (No. 9), 84 atoms in the conventional cell
Cell: a = 13.047 Å, b = 7.569 Å, c = 13.107 Å, β = 103.00 °
Ce ×4 at 0.3765 0.9796 0.9105
Cl ×4 at 0.3327 0.2640 0.7466
Cl ×4 at 0.4208 0.7393 0.5763
Cl ×4 at 0.5674 0.2315 0.5099
Cl ×4 at 0.6852 0.2699 0.8104
O ×4 at 0.2153 0.8471 0.9181
O ×4 at 0.2709 0.2112 0.8254
O ×4 at 0.2836 0.8049 0.7724
O ×4 at 0.4190 0.1290 0.7685
O ×4 at 0.3341 0.8737 0.5534
O ×4 at 0.4826 0.2092 0.9973
O ×4 at 0.5378 0.8480 0.9027
O ×4 at 0.5842 0.5867 0.0030
O ×4 at 0.4688 0.1975 0.5477
O ×4 at 0.4817 0.7633 0.6780
O ×4 at 0.6011 0.3651 0.7496
O ×4 at 0.6682 0.0879 0.8160
O ×4 at 0.6515 0.1374 0.5716
O ×4 at 0.2716 0.2422 0.6449
O ×4 at 0.8744 0.9336 0.7696
O ×4 at 0.8795 0.0692 0.5546
Volume 315.3 Å³ per formula unit, formation energy -8.32 eV per formula unit

### Ce2Cl2O
Space group P-4m2 (No. 115), 5 atoms in the conventional cell
Cell: a = 3.946 Å, c = 6.901 Å
Ce ×2 at 0.5000 0.0000 0.1853
Cl ×2 at 0.5000 0.0000 0.6354
O ×1 at 0.0000 0.0000 0.0000
Volume 107.5 Å³ per formula unit, formation energy -14.09 eV per formula unit


### CeP4Cl13O13
Space group P2_1/c (No. 14), 124 atoms in the conventional cell
Cell: a = 10.774 Å, b = 14.348 Å, c = 18.527 Å, β = 117.94 °
Ce ×4 at 0.0929 0.7971 0.0317; neighbours 9 O at 2.37–2.61 Å, 2 Cl at 3.20 Å
P ×4 at 0.9320 0.6473 0.8374; neighbours 1 O at 1.46 Å, 3 Cl at 1.97 Å
P ×4 at 0.7276 0.1062 0.0892; neighbours 1 O at 1.46 Å, 3 Cl at 1.96–1.98 Å
P ×4 at 0.1694 0.4619 0.6227; neighbours 2 O at 1.48 Å, 2 Cl at 2.00 Å
P ×4 at 0.6457 0.0990 0.4458; neighbours 1 O at 1.46 Å, 3 Cl at 1.96–1.98 Å
Cl ×4 at 0.2117 0.4492 0.7400; neighbours 1 P at 2.01 Å
Cl ×4 at 0.5945 0.5133 0.8777; neighbours 1 P at 1.96 Å
Cl ×4 at 0.1235 0.6257 0.2988; neighbours 1 P at 1.96 Å
Cl ×4 at 0.3176 0.5563 0.9442; neighbours 1 P at 1.98 Å
Cl ×4 at 0.6611 0.2261 0.7853; neighbours 4 O at 1.42–1.47 Å, 1 Ce at 3.20 Å
Cl ×4 at 0.0648 0.0195 0.6227; neighbours 1 P at 1.97 Å
Cl ×4 at 0.8384 0.7064 0.0518; neighbours 4 O at 1.42–1.47 Å, 1 Ce at 3.21 Å
Cl ×4 at 0.7334 0.6871 0.7876; neighbours 1 P at 1.98 Å
Cl ×4 at 0.3598 0.0444 0.1297; neighbours 1 P at 2.00 Å
Cl ×4 at 0.9773 0.6355 0.7465; neighbours 1 P at 1.97 Å
Cl ×4 at 0.3287 0.0255 0.9150; neighbours 1 P at 1.98 Å
Cl ×4 at 0.5286 0.6719 0.0943; neighbours 1 P at 1.97 Å
Cl ×4 at 0.4334 0.6805 0.4222; neighbours 1 P at 1.96 Å
O ×4 at 0.7651 0.3501 0.9479; neighbours 1 P at 1.46 Å, 1 Ce at 2.53 Å
O ×4 at 0.8553 0.8379 0.6246; neighbours 1 Cl at 1.42 Å
O ×4 at 0.3784 0.6619 0.7802; neighbours 1 Cl at 1.42 Å
O ×4 at 0.6966 0.7963 0.4895; neighbours 1 Cl at 1.42 Å
O ×4 at 0.1893 0.7497 0.6814; neighbours 1 Cl at 1.47 Å, 1 Ce at 2.55 Å
O ×4 at 0.1117 0.3027 0.4311; neighbours 1 Cl at 1.46 Å, 1 Ce at 2.60 Å
O ×4 at 0.0890 0.1217 0.0785; neighbours 1 P at 1.48 Å, 1 Ce at 2.37 Å
O ×4 at 0.5785 0.3087 0.7599; neighbours 1 Cl at 1.42 Å
O ×4 at 0.9294 0.6613 0.0227; neighbours 1 Cl at 1.47 Å, 1 Ce at 2.58 Å
O ×4 at 0.9719 0.2109 0.5996; neighbours 1 P at 1.46 Å, 1 Ce at 2.52 Å
O ×4 at 0.1071 0.5553 0.5934; neighbours 1 P at 1.48 Å, 1 Ce at 2.38 Å
O ×4 at 0.3513 0.8171 0.1469; neighbours 1 Cl at 1.46 Å, 1 Ce at 2.61 Å
O ×4 at 0.2312 0.6283 0.4738; neighbours 1 P at 1.46 Å, 1 Ce at 2.45 Å
Volume 632.6 Å³ per formula unit, formation energy -37.28 eV per formula unit

### Rb3CeCl6O2
Space group P-1 (No. 2), 72 atoms in the conventional cell
Cell: a = 11.390 Å, b = 11.708 Å, c = 17.348 Å, α = 86.66 °, β = 82.06 °, γ = 61.11 °
Rb ×2 at 0.3066 0.3307 0.8707; neighbours 3 O at 2.93–3.72 Å, 7 Cl at 3.08–4.18 Å
Rb ×2 at 0.6031 0.7516 0.3786; neighbours 2 O at 3.01–3.06 Å, 7 Cl at 3.09–4.20 Å
Rb ×2 at 0.5836 0.8658 0.8844; neighbours 1 O at 2.90 Å, 7 Cl at 3.17–4.10 Å
Rb ×2 at 0.8951 0.4446 0.8701; neighbours 7 Cl at 3.15–3.50 Å, 1 O at 3.18 Å
Rb ×2 at 0.3620 0.1302 0.3766; neighbours 1 O at 3.02 Å, 7 Cl at 3.18–3.44 Å
Rb ×2 at 0.4577 0.5504 0.8702; neighbours 1 O at 3.11 Å, 6 Cl at 3.12–3.38 Å
Rb ×2 at 0.0195 0.5588 0.3754; neighbours 1 O at 2.99 Å, 6 Cl at 3.13–3.46 Å
Rb ×2 at 0.4936 0.3932 0.3872; neighbours 8 Cl at 3.13–3.81 Å
Rb ×1 at 0.0000 0.0000 0.0000; neighbours 8 Cl at 3.17–3.68 Å
Rb ×1 at 0.0000 0.0000 0.5000; neighbours 10 Cl at 3.19–4.05 Å
Ce ×2 at 0.7649 0.1646 0.7424; neighbours 2 O at 2.03–2.23 Å, 7 Cl at 2.76–3.54 Å
Ce ×2 at 0.2249 0.0080 0.7437; neighbours 2 O at 1.94–2.28 Å, 8 Cl at 2.80–3.82 Å
Ce ×2 at 0.0442 0.7275 0.7592; neighbours 2 O at 2.00–2.29 Å, 7 Cl at 2.77–3.42 Å
Cl ×2 at 0.8348 0.9434 0.8495; neighbours 2 Ce at 2.85–2.94 Å, 2 Rb at 3.37–3.68 Å
Cl ×2 at 0.9538 0.1501 0.8396; neighbours 2 Ce at 2.85–3.00 Å, 2 Rb at 3.17–3.24 Å
Cl ×2 at 0.1270 0.0744 0.3426; neighbours 2 Ce at 2.86–2.90 Å, 2 Rb at 3.18 Å
Cl ×2 at 0.1738 0.8123 0.8511; neighbours 2 Ce at 2.82–3.09 Å, 2 Rb at 3.23–3.25 Å
Cl ×2 at 0.0006 0.8519 0.3511; neighbours 2 Ce at 2.85–2.96 Å, 2 Rb at 3.19–3.34 Å
Cl ×2 at 0.8062 0.1755 0.3405; neighbours 2 Ce at 2.83–2.85 Å, 2 Rb at 3.24–3.66 Å
Cl ×2 at 0.9855 0.6539 0.9493; neighbours 1 O at 1.67 Å, 1 Ce at 3.42 Å, 4 Rb at 3.49–4.18 Å
Cl ×2 at 0.6212 0.6059 0.9788; neighbours 5 Rb at 3.08–3.38 Å
Cl ×2 at 0.2362 0.3832 0.4838; neighbours 5 Rb at 3.09–3.35 Å
Cl ×2 at 0.2311 0.1000 0.9387; neighbours 1 O at 1.66 Å, 4 Rb at 3.32–4.10 Å, 1 Ce at 3.63 Å
Cl ×2 at 0.2929 0.7036 0.4460; neighbours 1 O at 1.66 Å, 4 Rb at 3.35–3.86 Å, 1 Ce at 3.54 Å
Cl ×2 at 0.6271 0.0625 0.4701; neighbours 6 Rb at 3.36–4.20 Å, 1 Ce at 3.82 Å
Cl ×2 at 0.5505 0.1009 0.7649; neighbours 1 Ce at 2.85 Å, 4 Rb at 3.16–3.44 Å
Cl ×2 at 0.1607 0.2700 0.7544; neighbours 1 Ce at 2.80 Å, 4 Rb at 3.09–3.21 Å
Cl ×2 at 0.3182 0.5105 0.7255; neighbours 1 Ce at 2.92 Å, 4 Rb at 3.22–3.32 Å
Cl ×2 at 0.8263 0.6848 0.7558; neighbours 1 Ce at 2.77 Å, 4 Rb at 3.18–3.35 Å
Cl ×2 at 0.7204 0.4178 0.7406; neighbours 1 Ce at 2.76 Å, 4 Rb at 3.24–3.46 Å
Cl ×2 at 0.4717 0.7801 0.7536; neighbours 1 Ce at 2.81 Å, 4 Rb at 3.13–3.32 Å
O ×2 at 0.5943 0.2594 0.8186; neighbours 1 Ce at 2.03 Å, 2 Rb at 2.98–3.11 Å
O ×2 at 0.3033 0.0163 0.8560; neighbours 1 Cl at 1.66 Å, 1 Ce at 2.28 Å, 2 Rb at 2.90–3.72 Å
O ×2 at 0.3350 0.7676 0.3658; neighbours 1 Cl at 1.66 Å, 1 Ce at 2.23 Å, 1 Rb at 3.01 Å
O ×2 at 0.0718 0.5895 0.8627; neighbours 1 Cl at 1.67 Å, 1 Ce at 2.29 Å, 2 Rb at 2.93–3.18 Å
O ×2 at 0.6663 0.9774 0.3487; neighbours 1 Ce at 1.94 Å, 2 Rb at 3.02–3.06 Å
O ×2 at 0.8904 0.4135 0.3206; neighbours 1 Ce at 2.00 Å, 1 Rb at 2.99 Å
Volume 334.3 Å³ per formula unit, formation energy -22.76 eV per formula unit

### RbCeCl4O4
Space group P2_12_12 (No. 18), 20 atoms in the conventional cell
Cell: a = 6.948 Å, b = 8.501 Å, c = 7.210 Å
Rb ×2 at 0.0000 0.5000 0.9264; neighbours 4 O at 2.95–3.29 Å, 8 Cl at 3.29–3.92 Å
Ce ×2 at 0.0000 0.0000 0.5055; neighbours 4 O at 2.30–2.33 Å, 6 Cl at 2.69–2.99 Å
Cl ×4 at 0.1913 0.7069 0.3705; neighbours 1 O at 1.66 Å, 2 Ce at 2.91–2.99 Å, 2 Rb at 3.89–3.92 Å
Cl ×4 at 0.1554 0.8484 0.7963; neighbours 1 Ce at 2.69 Å, 2 Rb at 3.29–3.37 Å
O ×4 at 0.4500 0.5647 0.8053; neighbours 1 O at 1.30 Å, 1 Ce at 2.33 Å, 1 Rb at 3.29 Å
O ×4 at 0.2797 0.8871 0.3971; neighbours 1 Cl at 1.66 Å, 1 Ce at 2.30 Å, 1 Rb at 2.95 Å
Volume 212.9 Å³ per formula unit, formation energy -13.10 eV per formula unit

### Ce3TaCl3O6
Space group P6_3/m (No. 176), 26 atoms in the conventional cell
Cell: a = 9.184 Å, c = 5.351 Å
Ce ×6 at 0.6828 0.0914 0.2500; neighbours 6 O at 2.34–2.58 Å, 4 Cl at 2.95–3.02 Å
Ta ×2 at 0.3333 0.6667 0.2500; neighbours 6 O at 1.98 Å
Cl ×6 at 0.7610 0.8126 0.2500; neighbours 4 Ce at 2.95–3.02 Å
O ×12 at 0.4817 0.8443 0.4891; neighbours 1 Ta at 1.98 Å, 3 Ce at 2.34–2.58 Å
Volume 195.4 Å³ per formula unit, formation energy -43.84 eV per formula unit
Same arrangement of atoms: Sm3WCl3O6, Nd3TaCl3O6, La3WCl3O6, Nd3NbCl3O6